## Crystal structures (calculated, machine-learned potential, ±6 kJ/mol per atom)

### GdNO5
Space group P2_1 (No. 4), 14 atoms in the conventional cell
Cell: a = 5.119 Å, b = 4.435 Å, c = 7.024 Å, β = 105.91 °
Gd ×2 at 0.7835 0.7198 0.1096; neighbours 11 O at 2.32–2.80 Å
N ×2 at 0.2247 0.1461 0.4178; neighbours 3 O at 1.24–1.25 Å
O ×2 at 0.7473 0.2365 0.9506; neighbours 1 O at 1.50 Å, 4 Gd at 2.40–2.63 Å
O ×2 at 0.6435 0.2266 0.1308; neighbours 1 O at 1.50 Å, 3 Gd at 2.32–2.38 Å
O ×2 at 0.1985 0.3036 0.2657; neighbours 1 N at 1.25 Å, 2 Gd at 2.69–2.80 Å
O ×2 at 0.1253 0.8884 0.4039; neighbours 1 N at 1.24 Å, 1 Gd at 2.43 Å
O ×2 at 0.3497 0.2470 0.5815; neighbours 1 N at 1.24 Å, 1 Gd at 2.45 Å
Volume 76.7 Å³ per formula unit, formation energy -991 kJ/mol

### Gd3NSe2O
Space group C2/m (No. 12), 28 atoms in the conventional cell
Cell: a = 15.488 Å, b = 3.930 Å, c = 9.694 Å, β = 97.06 °
Gd ×4 at 0.6098 0.0000 0.4468; neighbours 2 O at 2.30–2.32 Å, 2 N at 2.35 Å, 3 Se at 3.03–3.07 Å
Gd ×4 at 0.9561 0.0000 0.2371; neighbours 1 N at 2.24 Å, 2 O at 2.29 Å, 3 Se at 2.94–3.01 Å
Gd ×4 at 0.8009 0.0000 0.8268; neighbours 1 N at 2.18 Å, 5 Se at 2.85–3.18 Å
Se ×4 at 0.7886 0.0000 0.3504; neighbours 6 Gd at 2.85–3.07 Å
Se ×4 at 0.6283 0.0000 0.9736; neighbours 5 Gd at 2.88–3.18 Å
N ×4 at 0.9011 0.0000 0.6880; neighbours 4 Gd at 2.18–2.35 Å
O ×4 at 0.9647 0.5000 0.3594; neighbours 4 Gd at 2.29–2.32 Å
Volume 146.4 Å³ per formula unit, formation energy -1687 kJ/mol

### GdUN2
Space group R-3m (No. 166), 12 atoms in the conventional cell
Cell: a = 3.463 Å, c = 17.117 Å
Gd ×3 at 0.0000 0.0000 0.5000; neighbours 6 N at 2.50 Å
U ×3 at 0.6667 0.3333 0.3333; neighbours 6 N at 2.41 Å
N ×6 at 0.0000 0.0000 0.2545; neighbours 3 U at 2.41 Å, 3 Gd at 2.50 Å
Volume 59.2 Å³ per formula unit, formation energy -635 kJ/mol

### NaGd3
Space group P6_3/mmc (No. 194), 8 atoms in the conventional cell
Cell: a = 7.191 Å, c = 5.845 Å
Na ×2 at 0.6667 0.3333 0.2500; neighbours 12 Gd at 3.60 Å
Gd ×6 at 0.6710 0.8355 0.2500; neighbours 8 Gd at 3.55–3.64 Å, 4 Na at 3.60 Å
Volume 130.9 Å³ per formula unit, formation energy 103 kJ/mol